# Relaxed crystal structures (computed, from a machine-learned potential, ±1.2 kcal/mol per atom)

Mg2Fe
Space group Cmcm (No. 63), 12 atoms in the conventional cell
Cell: a = 4.719 Å, b = 14.666 Å, c = 3.105 Å
Mg ×4 at 0.5000 0.0856 0.7500; neighbours 6 Fe at 2.85–3.18 Å, 8 Mg at 2.95–3.28 Å
Mg ×4 at 0.0000 0.2172 0.7500; neighbours 2 Fe at 2.78 Å, 10 Mg at 2.98–3.28 Å
Fe ×4 at 0.5000 0.4398 0.7500; neighbours 4 Fe at 2.35–3.10 Å, 8 Mg at 2.78–3.18 Å
Volume 53.7 Å³ per formula unit, formation energy 13 kcal/mol

NaCeO2
Space group R-3m (No. 166), 12 atoms in the conventional cell
Cell: a = 3.597 Å, c = 16.571 Å
Na ×3 at 0.3333 0.6667 0.6667; neighbours 6 O at 2.59 Å
Ce ×3 at 0.0000 0.0000 0.5000; neighbours 6 O at 2.40 Å
O ×6 at 0.3333 0.6667 0.4271; neighbours 3 Ce at 2.40 Å, 3 Na at 2.59 Å
Volume 61.9 Å³ per formula unit, formation energy -271 kcal/mol

Sr3CaMn2S2O5
Space group I-4m2 (No. 119), 26 atoms in the conventional cell
Cell: a = 3.846 Å, c = 28.934 Å
Sr ×2 at 0.0000 0.5000 0.2500; neighbours 12 O at 2.72–2.93 Å
Sr ×4 at 0.0000 0.5000 0.3819; neighbours 4 O at 2.51 Å, 4 S at 3.12 Å
Ca ×2 at 0.5000 0.5000 0.5000; neighbours 4 S at 2.69 Å
Mn ×4 at 0.5000 0.0000 0.3178; neighbours 5 O at 1.94–1.96 Å
S ×4 at 0.5000 0.0000 0.4348; neighbours 2 Ca at 2.69 Å, 4 Sr at 3.12 Å
O ×4 at 0.0000 0.0000 0.3261; neighbours 2 Mn at 1.94 Å, 4 Sr at 2.51–2.92 Å
O ×4 at 0.5000 0.5000 0.3263; neighbours 2 Mn at 1.94 Å, 4 Sr at 2.51–2.93 Å
O ×2 at 0.5000 0.0000 0.2500; neighbours 2 Mn at 1.96 Å, 4 Sr at 2.72 Å
Volume 214.0 Å³ per formula unit, formation energy -752 kcal/mol

LiY2Os
Space group Fm-3m (No. 225), 16 atoms in the conventional cell
Cell: a = 6.912 Å
Li ×4 at 0.5000 0.0000 0.0000; neighbours 8 Y at 2.99 Å
Y ×8 at 0.7500 0.2500 0.7500; neighbours 4 Li at 2.99 Å, 4 Os at 2.99 Å, 6 Y at 3.46 Å
Os ×4 at 0.5000 0.0000 0.5000; neighbours 8 Y at 2.99 Å
Volume 82.6 Å³ per formula unit, formation energy -14 kcal/mol

Na6Ti2O7
Space group P2_1/c (No. 14), 30 atoms in the conventional cell
Cell: a = 5.907 Å, b = 8.523 Å, c = 10.736 Å, β = 123.24 °
Na ×4 at 0.5974 0.3130 0.4572; neighbours 4 O at 2.24–2.68 Å
Na ×4 at 0.9066 0.1645 0.7641; neighbours 5 O at 2.29–2.91 Å
Na ×4 at 0.2795 0.4635 0.0268; neighbours 5 O at 2.30–2.56 Å
Ti ×4 at 0.7800 0.8436 0.8585; neighbours 4 O at 1.78–1.90 Å
O ×4 at 0.3080 0.0987 0.3238; neighbours 1 Ti at 1.80 Å, 5 Na at 2.34–2.91 Å
O ×2 at 0.0000 0.0000 0.0000; neighbours 2 Ti at 1.90 Å, 4 Na at 2.67 Å
O ×4 at 0.9939 0.6745 0.9164; neighbours 1 Ti at 1.79 Å, 4 Na at 2.30–2.34 Å
O ×4 at 0.4912 0.6985 0.3650; neighbours 1 Ti at 1.78 Å, 3 Na at 2.24–2.56 Å
Volume 226.0 Å³ per formula unit, formation energy -832 kcal/mol

Mn2FeSbO6
Space group P2_1/c (No. 14), 20 atoms in the conventional cell
Cell: a = 5.208 Å, b = 5.370 Å, c = 9.179 Å, β = 124.11 °
Mn ×4 at 0.7672 0.9477 0.7535; neighbours 7 O at 2.12–2.66 Å
Fe ×2 at 0.0000 0.0000 0.5000; neighbours 6 O at 1.99–2.07 Å
Sb ×2 at 0.5000 0.0000 0.0000; neighbours 6 O at 1.97–1.99 Å
O ×4 at 0.8710 0.6909 0.5608; neighbours 1 Sb at 1.97 Å, 1 Fe at 1.99 Å, 3 Mn at 2.14–2.66 Å
O ×4 at 0.2464 0.6954 0.9319; neighbours 1 Sb at 1.97 Å, 1 Fe at 2.01 Å, 2 Mn at 2.13–2.48 Å
O ×4 at 0.6230 0.5570 0.7454; neighbours 1 Sb at 1.99 Å, 1 Fe at 2.07 Å, 2 Mn at 2.12–2.22 Å
Volume 106.3 Å³ per formula unit, formation energy -432 kcal/mol

NaMgSn3P3S3O24
Space group P1 (No. 1), 105 atoms in the conventional cell
Cell: a = 8.314 Å, b = 8.346 Å, c = 22.519 Å, α = 89.42 °, β = 89.78 °, γ = 60.18 °
Na: neighbours 6 to 7 O at 2.35–3.04 Å
Mg: neighbours 6 O at 1.93–2.16 Å
Sn: neighbours 6 O at 1.94–2.12 Å
P: neighbours 4 O at 1.48–1.56 Å
S: neighbours 4 O at 1.43–1.49 Å
O: neighbours 0 to 1 S at 1.43–1.49 Å, 0 to 1 Sn at 1.94–2.12 Å, 0 to 1 P at 1.48–1.56 Å, 0 to 1 Mg at 1.93–2.16 Å, 0 to 1 Na at 2.35–3.04 Å
Volume 451.9 Å³ per formula unit, formation energy -1700 kcal/mol

Cs12Sn2As6O
Space group P-3m1 (No. 164), 21 atoms in the conventional cell
Cell: a = 11.966 Å, c = 6.287 Å
Cs ×6 at 0.2336 0.1168 0.2658; neighbours 1 O at 2.83 Å, 4 As at 3.62–3.80 Å, 6 Cs at 3.90–5.50 Å
Cs ×6 at 0.9087 0.4543 0.2488; neighbours 10 Cs at 3.66–5.50 Å, 6 As at 3.83–4.03 Å, 3 Sn at 4.02–4.40 Å
Sn ×2 at 0.6667 0.3333 0.7484; neighbours 3 As at 2.53 Å, 9 Cs at 4.02–4.40 Å
As ×6 at 0.5776 0.7888 0.2502; neighbours 1 Sn at 2.53 Å, 10 Cs at 3.62–4.03 Å
O ×1 at 0.0000 0.0000 0.5000; neighbours 6 Cs at 2.83 Å
Volume 779.5 Å³ per formula unit, formation energy -328 kcal/mol